Crystal structures of NiMn2O14 (computed, machine-learned potential, ±7 meV/atom)

1) P1, 249.0 Å³ per formula unit, energy above the lowest 0 meV/atom; a = 5.007 Å, b = 7.143 Å, c = 7.954 Å, α = 114.5 °, β = 93.5 °, γ = 102.6 °
   Mn: 4 O at 1.58–1.84 Å
   Ni: 4 O at 1.87–1.95 Å
   O: 0 to 1 Mn at 1.58–1.84 Å, 0 to 2 O at 1.21–1.42 Å, 0 to 1 Ni at 1.87–1.95 Å

2) P1, 229.4 Å³ per formula unit, energy above the lowest 28 meV/atom; a = 5.623 Å, b = 6.490 Å, c = 7.168 Å, α = 112.3 °, β = 104.5 °, γ = 94.9 °
   Mn: 5 O at 1.58–2.67 Å
   Ni: 6 O at 1.93–2.28 Å
   O: 0 to 1 Mn at 1.58–2.67 Å, 0 to 1 Ni at 1.93–2.28 Å, 0 to 1 O at 1.21–1.35 Å